## Crystal structures (calculated, machine-learned potential, ±3 kJ/mol per atom)

Na7I2O5
Space group P4/nmm (No. 129), 28 atoms in the conventional cell, origin choice 2
Cell: a = 7.683 Å, c = 10.218 Å
Na ×2 at 0.2500 0.2500 0.9091; neighbours 5 O at 2.22–2.33 Å, 1 I at 3.09 Å
Na ×4 at 0.5000 0.5000 0.0000; neighbours 4 O at 2.41 Å, 2 I at 3.47 Å
Na ×8 at 0.4649 0.4649 0.6997; neighbours 3 O at 2.34–2.38 Å, 3 I at 3.23–3.42 Å
I ×2 at 0.2500 0.7500 0.5000; neighbours 8 Na at 3.42 Å
I ×2 at 0.7500 0.7500 0.7886; neighbours 9 Na at 3.09–3.47 Å
O ×2 at 0.2500 0.2500 0.6812; neighbours 5 Na at 2.33 Å
O ×8 at 0.5309 0.2500 0.8595; neighbours 5 Na at 2.22–2.41 Å
Volume 301.6 Å³ per formula unit, formation energy -1248 kJ/mol

Li2CoFe3O8
Space group Cmc2_1 (No. 36), 56 atoms in the conventional cell
Cell: a = 5.743 Å, b = 9.995 Å, c = 9.145 Å
Li ×4 at 0.0000 0.1594 0.8921; neighbours 4 O at 1.90–1.94 Å
Li ×4 at 0.0000 0.4951 0.9952; neighbours 4 O at 1.73–1.94 Å
Fe ×4 at 0.0000 0.3271 0.2106; neighbours 6 O at 1.84–1.91 Å
Fe ×8 at 0.7558 0.0825 0.2126; neighbours 6 O at 1.94–2.06 Å
Co ×4 at 0.0000 0.1781 0.4841; neighbours 6 O at 1.90–1.98 Å
O ×4 at 0.0000 0.3368 0.5984; neighbours 1 Co at 1.90 Å, 1 Li at 1.93 Å, 2 Fe at 1.97 Å
O ×8 at 0.7883 0.2486 0.3440; neighbours 2 Fe at 1.89–2.06 Å, 1 Co at 1.90 Å, 1 Li at 1.94 Å
O ×4 at 0.0000 0.1727 0.1006; neighbours 3 Fe at 1.84–1.96 Å, 1 Li at 1.91 Å
O ×4 at 0.0000 0.4897 0.3063; neighbours 1 Li at 1.73 Å, 3 Fe at 1.85–1.94 Å
O ×8 at 0.7478 0.0951 0.6001; neighbours 2 Fe at 1.91–2.05 Å, 1 Li at 1.94 Å, 1 Co at 1.98 Å
O ×4 at 0.0000 0.0277 0.3530; neighbours 1 Li at 1.90 Å, 1 Co at 1.92 Å, 2 Fe at 1.98 Å
Volume 131.2 Å³ per formula unit, formation energy -2115 kJ/mol

---

## Crystal structures (±0.05 eV per atom)

Li4Cr2Ti3V3O16
Space group P1 (No. 1), 28 atoms in the conventional cell
Cell: a = 5.801 Å, b = 5.817 Å, c = 9.421 Å, α = 89.72 °, β = 89.79 °, γ = 60.14 °
Li ×1 at 0.6731 0.6635 0.8938; neighbours 4 O at 1.92–1.97 Å
Li ×1 at 0.9924 0.0098 0.9939; neighbours 4 O at 1.73–1.98 Å
Li ×1 at 0.9992 0.9977 0.4971; neighbours 4 O at 1.74–1.95 Å
Li ×1 at 0.3311 0.3357 0.3948; neighbours 4 O at 1.92–1.96 Å
Ti ×1 at 0.3370 0.8180 0.2109; neighbours 6 O at 1.92–2.04 Å, 1 V at 2.85 Å, 1 Ti at 2.87 Å
Ti ×1 at 0.8212 0.8377 0.2186; neighbours 6 O at 1.91–2.05 Å, 1 V at 2.86 Å, 1 Ti at 2.87 Å
Ti ×1 at 0.1794 0.6567 0.7199; neighbours 6 O at 1.91–2.07 Å, 2 V at 2.86 Å
V ×1 at 0.8369 0.3384 0.2108; neighbours 6 O at 1.96–2.03 Å, 2 Ti at 2.85 Å
V ×1 at 0.6594 0.1566 0.7098; neighbours 6 O at 1.88–2.06 Å, 1 V at 2.80 Å, 1 Ti at 2.86 Å
V ×1 at 0.1696 0.1698 0.7088; neighbours 6 O at 1.96–2.04 Å, 1 V at 2.80 Å, 1 Ti at 2.86 Å
Cr ×1 at 0.6649 0.6647 0.4851; neighbours 6 O at 2.01–2.04 Å
Cr ×1 at 0.3359 0.3305 0.9839; neighbours 6 O at 2.00–2.05 Å
O ×1 at 0.3298 0.8361 0.6020; neighbours 1 Li at 1.94 Å, 1 V at 1.96 Å, 1 Ti at 1.99 Å, 1 Cr at 2.01 Å
O ×1 at 0.5188 0.9608 0.3401; neighbours 2 Ti at 1.91–2.04 Å, 1 Li at 1.96 Å, 1 Cr at 2.02 Å
O ×1 at 0.6605 0.6852 0.1010; neighbours 2 Ti at 1.93 Å, 1 Li at 1.95 Å, 1 V at 2.03 Å
O ×1 at 0.0065 0.9901 0.3128; neighbours 1 Li at 1.74 Å, 2 Ti at 1.92 Å, 1 V at 2.00 Å
O ×1 at 0.9969 0.9936 0.8104; neighbours 1 Li at 1.73 Å, 1 Ti at 1.91 Å, 2 V at 1.95–1.99 Å
O ×1 at 0.8322 0.8328 0.6032; neighbours 1 V at 1.92 Å, 1 Li at 1.94 Å, 1 Cr at 2.03 Å, 1 Ti at 2.07 Å
O ×1 at 0.5158 0.5232 0.3391; neighbours 1 Ti at 1.92 Å, 1 Li at 1.94 Å, 1 Cr at 2.01 Å, 1 V at 2.02 Å
O ×1 at 0.9602 0.5248 0.3411; neighbours 1 Li at 1.93 Å, 1 Ti at 1.95 Å, 1 V at 2.00 Å, 1 Cr at 2.01 Å
O ×1 at 0.1642 0.6715 0.1009; neighbours 2 Ti at 1.92–2.05 Å, 1 Li at 1.98 Å, 1 Cr at 2.05 Å
O ×1 at 0.8266 0.3261 0.6047; neighbours 1 Li at 1.95 Å, 2 V at 1.96–1.99 Å, 1 Cr at 2.04 Å
O ×1 at 0.0426 0.4785 0.8408; neighbours 1 Li at 1.92 Å, 1 Ti at 1.95 Å, 1 Cr at 2.00 Å, 1 V at 2.00 Å
O ×1 at 0.4815 0.4818 0.8410; neighbours 1 Ti at 1.91 Å, 1 Li at 1.94 Å, 1 Cr at 2.00 Å, 1 V at 2.06 Å
O ×1 at 0.3358 0.3460 0.5988; neighbours 1 Li at 1.92 Å, 1 Ti at 1.94 Å, 2 V at 1.94–2.00 Å
O ×1 at 0.1686 0.1609 0.1019; neighbours 1 Li at 1.94 Å, 1 V at 1.96 Å, 1 Ti at 2.01 Å, 1 Cr at 2.02 Å
O ×1 at 0.4913 0.0398 0.8382; neighbours 2 V at 1.88–2.04 Å, 1 Li at 1.97 Å, 1 Cr at 2.01 Å
O ×1 at 0.6701 0.1667 0.1040; neighbours 1 Li at 1.92 Å, 1 Ti at 1.98 Å, 1 V at 1.98 Å, 1 Cr at 2.03 Å
Volume 275.7 Å³ per formula unit, formation energy -76.06 eV per formula unit

H5BrO2
Space group P1 (No. 1), 32 atoms in the conventional cell
Cell: a = 4.109 Å, b = 6.981 Å, c = 12.461 Å, α = 89.90 °, β = 89.97 °, γ = 78.13 °
H ×1 at 0.2901 0.5818 0.3132; neighbours 1 O at 0.99 Å
H ×1 at 0.5459 0.6569 0.4029; neighbours 1 O at 1.06 Å
H ×1 at 0.6079 0.4252 0.3552; neighbours 1 O at 1.00 Å
H ×1 at 0.7485 0.9144 0.8166; neighbours 1 O at 0.99 Å
H ×1 at 0.4283 0.0761 0.8530; neighbours 1 O at 1.00 Å
H ×1 at 0.4681 0.8488 0.9007; neighbours 1 O at 1.06 Å
H ×1 at 0.7494 0.4145 0.6822; neighbours 1 O at 0.99 Å
H ×1 at 0.4289 0.5758 0.6457; neighbours 1 O at 1.00 Å
H ×1 at 0.4701 0.3485 0.5980; neighbours 1 O at 1.06 Å
H ×1 at 0.6076 0.9267 0.1437; neighbours 1 O at 1.00 Å
H ×1 at 0.2896 0.0826 0.1859; neighbours 1 O at 0.99 Å
H ×1 at 0.7540 0.9035 0.3991; neighbours 1 O at 0.97 Å
H ×1 at 0.7760 0.8081 0.5134; neighbours 1 O at 0.97 Å
H ×1 at 0.2541 0.6002 0.8980; neighbours 1 O at 0.97 Å
H ×1 at 0.2376 0.6940 0.0122; neighbours 1 O at 0.97 Å
H ×1 at 0.2570 0.0995 0.6009; neighbours 1 O at 0.97 Å
H ×1 at 0.2405 0.1938 0.4867; neighbours 1 O at 0.97 Å
H ×1 at 0.7517 0.4057 0.1000; neighbours 1 O at 0.97 Å
H ×1 at 0.7741 0.3105 0.9858; neighbours 1 O at 0.97 Å
H ×1 at 0.5445 0.1591 0.0962; neighbours 1 O at 1.06 Å
Br ×1 at 0.9678 0.6620 0.1754
Br ×1 at 0.0542 0.8343 0.6717
Br ×1 at 0.0531 0.3346 0.8273
Br ×1 at 0.9690 0.1611 0.3239
O ×1 at 0.4347 0.5406 0.3765; neighbours 3 H at 0.99–1.06 Å
O ×1 at 0.5945 0.9592 0.8770; neighbours 3 H at 0.99–1.06 Å
O ×1 at 0.5957 0.4592 0.6218; neighbours 3 H at 0.99–1.06 Å
O ×1 at 0.4340 0.0421 0.1225; neighbours 3 H at 0.99–1.06 Å
O ×1 at 0.6620 0.8143 0.4445; neighbours 2 H at 0.97 Å
O ×1 at 0.2761 0.7176 0.9368; neighbours 2 H at 0.97 Å
O ×1 at 0.2800 0.2168 0.5620; neighbours 2 H at 0.97 Å
O ×1 at 0.6592 0.3170 0.0546; neighbours 2 H at 0.97 Å
Volume 87.4 Å³ per formula unit, formation energy -7.65 eV per formula unit

MoNi3
Space group Pmmn (No. 59), 8 atoms in the conventional cell, origin choice 2
Cell: a = 4.203 Å, b = 5.015 Å, c = 4.435 Å
Ni ×4 at 0.2500 0.0017 0.1598; neighbours 8 Ni at 2.49–2.57 Å, 4 Mo at 2.53–2.58 Å
Ni ×2 at 0.2500 0.2500 0.6665; neighbours 4 Mo at 2.51–2.54 Å, 8 Ni at 2.52–2.57 Å
Mo ×2 at 0.2500 0.7500 0.6543; neighbours 12 Ni at 2.51–2.58 Å, 4 Mo at 3.55 Å
Volume 46.7 Å³ per formula unit, formation energy -0.34 eV per formula unit

Ba3TmB9O18
Space group P6_3/m (No. 176), 62 atoms in the conventional cell
Cell: a = 7.170 Å, c = 16.626 Å
Ba ×4 at 0.3333 0.6667 0.3706; neighbours 9 O at 2.69–2.97 Å
Ba ×2 at 0.0000 0.0000 0.2500; neighbours 12 O at 2.72–3.29 Å
Tm ×2 at 0.0000 0.0000 0.5000; neighbours 6 O at 2.23 Å
B ×12 at 0.8354 0.2838 0.4178; neighbours 3 O at 1.32–1.40 Å
B ×6 at 0.6209 0.1155 0.2500; neighbours 3 O at 1.32–1.41 Å
O ×6 at 0.8332 0.2899 0.2500; neighbours 2 B at 1.40 Å, 1 Ba at 2.87 Å
O ×6 at 0.3314 0.4148 0.2500; neighbours 1 B at 1.32 Å, 3 Ba at 2.69–2.72 Å
O ×12 at 0.9968 0.2440 0.4174; neighbours 1 B at 1.32 Å, 1 Tm at 2.23 Å, 2 Ba at 2.88–3.29 Å
O ×12 at 0.6190 0.1220 0.4187; neighbours 2 B at 1.40 Å, 1 Ba at 2.97 Å
Volume 370.1 Å³ per formula unit, formation energy -94.79 eV per formula unit
Same arrangement of atoms: Ba3DyB9O18, Ba3ErB9O18, Ba3YB9O18, Ba3EuB9O18

NaMgAl5H10P4O24
Space group C2/c (No. 15), 180 atoms in the conventional cell
Cell: a = 24.941 Å, b = 5.027 Å, c = 13.363 Å, β = 110.97 °
Na ×4 at 0.0000 0.8549 0.7500; neighbours 8 O at 2.31–2.65 Å
Mg ×4 at 0.7500 0.7500 0.5000; neighbours 6 O at 2.01–2.10 Å
Al ×8 at 0.8586 0.7780 0.6482; neighbours 6 O at 1.82–1.97 Å
Al ×8 at 0.8482 0.9819 0.8897; neighbours 6 O at 1.85–1.95 Å
Al ×4 at 0.5000 0.5000 0.0000; neighbours 6 O at 1.87–1.94 Å
P ×8 at 0.5809 0.7772 0.8949; neighbours 4 O at 1.52–1.55 Å
P ×8 at 0.7160 0.7671 0.8283; neighbours 4 O at 1.50–1.54 Å
H ×8 at 0.8541 0.5786 0.8034; neighbours 1 O at 0.98 Å
H ×8 at 0.9952 0.5384 0.9059; neighbours 1 O at 0.98 Å
H ×8 at 0.9361 0.7113 0.8580; neighbours 1 O at 1.01 Å
H ×8 at 0.9246 0.2239 0.8703; neighbours 1 O at 0.96 Å
H ×8 at 0.6587 0.8915 0.5277; neighbours 1 O at 0.98 Å
O ×8 at 0.5212 0.7224 0.9019; neighbours 1 P at 1.55 Å, 1 Al at 1.94 Å, 1 Na at 2.65 Å
O ×8 at 0.6972 0.0005 0.8834; neighbours 1 P at 1.54 Å, 1 Al at 1.91 Å, 1 Mg at 2.06 Å
O ×8 at 0.8739 0.7202 0.9930; neighbours 1 P at 1.52 Å, 1 Al at 1.85 Å
O ×8 at 0.9254 0.8718 0.4332; neighbours 1 H at 0.96 Å, 2 Al at 1.87–1.95 Å
O ×8 at 0.6749 0.7564 0.7114; neighbours 1 P at 1.53 Å, 1 Al at 1.87 Å
O ×8 at 0.8703 0.7503 0.7943; neighbours 1 H at 0.98 Å, 2 Al at 1.87–1.95 Å
O ×8 at 0.9198 0.5468 0.6579; neighbours 1 P at 1.53 Å, 1 Al at 1.89 Å, 1 Na at 2.48 Å
O ×8 at 0.9789 0.7184 0.8967; neighbours 2 H at 0.98–1.01 Å, 1 Al at 1.91 Å, 1 Na at 2.31 Å
O ×8 at 0.7089 0.5055 0.8819; neighbours 1 P at 1.54 Å, 1 Al at 1.95 Å, 1 Mg at 2.01 Å
O ×8 at 0.8318 0.7866 0.4904; neighbours 1 H at 0.98 Å, 2 Al at 1.93–1.97 Å, 1 Mg at 2.10 Å
O ×8 at 0.7775 0.8107 0.8401; neighbours 1 P at 1.50 Å, 1 Al at 1.86 Å
O ×8 at 0.5919 0.5581 0.8254; neighbours 1 P at 1.53 Å, 1 Al at 1.82 Å, 1 Na at 2.38 Å
Volume 391.2 Å³ per formula unit, formation energy -110.05 eV per formula unit

Si4SbO10
Space group P4/ncc (No. 130), 60 atoms in the conventional cell, origin choice 2
Cell: a = 7.273 Å, c = 15.738 Å
Si ×16 at 0.9218 0.5023 0.6515; neighbours 4 O at 1.61 Å
Sb ×4 at 0.2500 0.2500 0.5588; neighbours 4 O at 1.94 Å
O ×16 at 0.0130 0.3464 0.5929; neighbours 1 Si at 1.61 Å, 1 Sb at 1.94 Å
O ×16 at 0.0005 0.2952 0.3691; neighbours 2 Si at 1.61 Å
O ×8 at 0.4557 0.9557 0.2500; neighbours 2 Si at 1.61 Å
Volume 208.1 Å³ per formula unit, formation energy -39.73 eV per formula unit
Same arrangement of atoms: BiSi4O10, VSi4O10

Rb3SbO3
Space group P2_13 (No. 198), 28 atoms in the conventional cell
Cell: a = 8.645 Å
Rb ×4 at 0.5247 0.5247 0.5247; neighbours 3 O at 2.75 Å
Rb ×4 at 0.7145 0.7855 0.2145; neighbours 6 O at 2.88–3.01 Å
Rb ×4 at 0.7191 0.2191 0.2809; neighbours 6 O at 2.84–3.06 Å
Sb ×4 at 0.5105 0.4895 0.9895; neighbours 3 O at 1.93 Å
O ×12 at 0.5060 0.7090 0.9463; neighbours 1 Sb at 1.93 Å, 5 Rb at 2.75–3.06 Å
Volume 161.5 Å³ per formula unit, formation energy -11.92 eV per formula unit
Same arrangement of atoms: Rb3BiO3, K3SbO3, Cs3BiO3

LiCO2
Space group P6_3 (No. 173), 72 atoms in the conventional cell
Cell: a = 15.902 Å, c = 5.274 Å
Li ×6 at 0.2139 0.5337 0.2478; neighbours 4 O at 1.90–1.98 Å
Li ×6 at 0.0238 0.3114 0.5773; neighbours 4 O at 1.94–2.01 Å
Li ×6 at 0.8241 0.6613 0.4712; neighbours 4 O at 1.95–1.99 Å
C ×6 at 0.1701 0.4883 0.7204; neighbours 2 O at 1.24 Å
C ×6 at 0.8730 0.3591 0.7127; neighbours 2 O at 1.24 Å
C ×6 at 0.9684 0.2178 0.0553; neighbours 2 O at 1.24 Å
O ×6 at 0.1381 0.4414 0.5207; neighbours 1 C at 1.24 Å, 2 Li at 1.98 Å
O ×6 at 0.8282 0.5385 0.4410; neighbours 1 C at 1.24 Å, 2 Li at 1.90–1.99 Å
O ×6 at 0.7918 0.3482 0.7594; neighbours 1 C at 1.24 Å, 2 Li at 1.93–1.98 Å
O ×6 at 0.9000 0.3006 0.6607; neighbours 1 C at 1.24 Å, 2 Li at 1.94–1.99 Å
O ×6 at 0.7824 0.0373 0.4056; neighbours 1 C at 1.24 Å, 2 Li at 1.95–2.01 Å
O ×6 at 0.9621 0.2273 0.2860; neighbours 1 C at 1.24 Å, 2 Li at 1.95–1.99 Å
Volume 64.2 Å³ per formula unit, formation energy -5.21 eV per formula unit